Crystal structures (computed, ±5 kJ/mol per atom)

### TmAuCd
Space group P-62m (No. 189), 9 atoms in the conventional cell
Cell: a = 7.669 Å, c = 3.788 Å
Tm ×3 at 0.5989 0.0000 0.5000; neighbours 5 Au at 3.01–3.08 Å, 6 Cd at 3.18–3.31 Å, 6 Tm at 3.79–4.05 Å
Cd ×3 at 0.2653 0.0000 0.0000; neighbours 4 Au at 2.78–2.85 Å, 6 Tm at 3.18–3.31 Å, 2 Cd at 3.52 Å
Au ×2 at 0.3333 0.6667 0.0000; neighbours 3 Cd at 2.85 Å, 6 Tm at 3.01 Å
Au ×1 at 0.0000 0.0000 0.5000; neighbours 6 Cd at 2.78 Å, 3 Tm at 3.08 Å
Volume 64.3 Å³ per formula unit, formation energy -194 kJ/mol
Same arrangement of atoms: ErPtIn, TbRhBi, NdPdTl, LuNiPb

### YbAu2Cd
Space group Fm-3m (No. 225), 16 atoms in the conventional cell
Cell: a = 6.855 Å
Yb ×4 at 0.0000 0.0000 0.5000; neighbours 8 Au at 2.97 Å, 6 Cd at 3.43 Å
Cd ×4 at 0.0000 0.0000 0.0000; neighbours 8 Au at 2.97 Å, 6 Yb at 3.43 Å
Au ×8 at 0.7500 0.7500 0.2500; neighbours 4 Cd at 2.97 Å, 4 Yb at 2.97 Å
Volume 80.5 Å³ per formula unit, formation energy -208 kJ/mol
Same arrangement of atoms: MgErHg2, Mg2HoSc, GdErHg2, Be2TiPt

### ZrAu2Cd
Space group Fm-3m (No. 225), 16 atoms in the conventional cell
Cell: a = 6.655 Å
Zr ×4 at 0.0000 0.5000 0.5000; neighbours 8 Au at 2.88 Å, 6 Cd at 3.33 Å
Cd ×4 at 0.5000 0.5000 0.5000; neighbours 8 Au at 2.88 Å, 6 Zr at 3.33 Å
Au ×8 at 0.7500 0.7500 0.7500; neighbours 4 Cd at 2.88 Å, 4 Zr at 2.88 Å, 6 Au at 3.33 Å
Volume 73.7 Å³ per formula unit, formation energy -188 kJ/mol
Same arrangement of atoms: Tm2MnOs, MgScAu2, Sc2RhGa, YbLuPd2

### CeAu
Space group Cmcm (No. 63), 8 atoms in the conventional cell
Cell: a = 3.897 Å, b = 11.348 Å, c = 4.718 Å
Ce ×4 at 0.0000 0.6383 0.7500; neighbours 7 Au at 3.12–3.18 Å, 10 Ce at 3.90–4.72 Å
Au ×4 at 0.0000 0.9163 0.7500; neighbours 2 Au at 3.03 Å, 7 Ce at 3.12–3.18 Å
Volume 52.2 Å³ per formula unit, formation energy -146 kJ/mol

### CeAu2
Space group Imma (No. 74), 12 atoms in the conventional cell
Cell: a = 4.719 Å, b = 6.966 Å, c = 8.160 Å
Ce ×4 at 0.5000 0.7500 0.4686; neighbours 12 Au at 3.17–3.35 Å, 6 Ce at 3.52–4.72 Å
Au ×8 at 0.5000 0.5338 0.8347; neighbours 4 Au at 2.73–3.01 Å, 6 Ce at 3.17–3.35 Å
Volume 67.1 Å³ per formula unit, formation energy -219 kJ/mol

### CeAu
Space group Pnma (No. 62), 8 atoms in the conventional cell
Cell: a = 7.376 Å, b = 4.758 Å, c = 5.926 Å
Ce ×4 at 0.1829 0.2500 0.6458; neighbours 7 Au at 3.13–3.16 Å, 10 Ce at 3.89–4.76 Å
Au ×4 at 0.0406 0.2500 0.1485; neighbours 2 Au at 3.02 Å, 7 Ce at 3.13–3.16 Å
Volume 52.0 Å³ per formula unit, formation energy -146 kJ/mol